# Crystal structures (calculated, machine-learned potential, ±0.7 kcal/mol per atom)

### VNO3
Space group Cmcm (No. 63), 20 atoms in the conventional cell
Cell: a = 3.111 Å, b = 17.747 Å, c = 5.635 Å
V ×4 at 0.5000 0.5597 0.7500; neighbours 4 O at 1.76–1.80 Å
N ×4 at 0.0000 0.3377 0.7500; neighbours 1 O at 1.15 Å
O ×4 at 0.5000 0.5000 0.5000; neighbours 2 V at 1.76 Å
O ×4 at 0.0000 0.6102 0.7500; neighbours 2 V at 1.80 Å
O ×4 at 0.0000 0.2730 0.7500; neighbours 1 N at 1.15 Å
Volume 77.8 Å³ per formula unit, formation energy -134 kcal/mol

---

### KLi3SiO4
Space group P-1 (No. 2), 36 atoms in the conventional cell
Cell: a = 5.697 Å, b = 7.302 Å, c = 9.660 Å, α = 83.45 °, β = 76.27 °, γ = 79.93 °
K ×2 at 0.0081 0.3842 0.8844; neighbours 9 O at 2.65–3.51 Å
K ×2 at 0.0491 0.1430 0.6301; neighbours 11 O at 2.63–3.49 Å
Li ×2 at 0.7940 0.0605 0.1034; neighbours 4 O at 1.91–2.34 Å
Li ×2 at 0.4868 0.3309 0.6092; neighbours 4 O at 1.92–2.22 Å
Li ×2 at 0.2008 0.1679 0.1458; neighbours 4 O at 1.91–2.16 Å
Li ×2 at 0.5354 0.4257 0.1285; neighbours 4 O at 1.91–2.18 Å
Li ×2 at 0.4261 0.0450 0.3758; neighbours 4 O at 1.94–2.10 Å
Li ×2 at 0.1857 0.4494 0.3959; neighbours 4 O at 1.89–2.12 Å
Si ×2 at 0.8380 0.2893 0.3522; neighbours 4 O at 1.64–1.65 Å
Si ×2 at 0.4367 0.7856 0.1368; neighbours 4 O at 1.63–1.65 Å
O ×2 at 0.6469 0.1656 0.4599; neighbours 1 Si at 1.64 Å, 3 Li at 1.94–2.10 Å, 3 K at 2.68–3.44 Å
O ×2 at 0.1995 0.9227 0.0965; neighbours 1 Si at 1.63 Å, 3 Li at 1.91–2.34 Å, 2 K at 2.68–2.72 Å
O ×2 at 0.3436 0.6141 0.2526; neighbours 1 Si at 1.65 Å, 3 Li at 1.89–1.94 Å, 2 K at 2.65–2.70 Å
O ×2 at 0.1266 0.2037 0.3509; neighbours 1 Si at 1.65 Å, 3 Li at 1.94–1.99 Å, 2 K at 2.63–2.85 Å
O ×2 at 0.1973 0.5018 0.5910; neighbours 1 Si at 1.64 Å, 3 Li at 1.92–2.12 Å, 3 K at 2.85–3.49 Å
O ×2 at 0.3941 0.3181 0.0027; neighbours 1 Si at 1.64 Å, 3 Li at 1.91–2.18 Å, 3 K at 2.66–3.51 Å
O ×2 at 0.8176 0.2873 0.1861; neighbours 1 Si at 1.64 Å, 3 Li at 1.91–2.16 Å, 3 K at 2.71–3.48 Å
O ×2 at 0.4086 0.1093 0.7829; neighbours 1 Si at 1.63 Å, 3 Li at 1.91–2.22 Å, 2 K at 2.76–2.83 Å
Volume 95.8 Å³ per formula unit, formation energy -543 kcal/mol


# Crystal structures (±1.5 kcal/mol per atom)

Na2Pd3O4
Space group Immm (No. 71), 18 atoms in the conventional cell
Cell: a = 3.036 Å, b = 5.436 Å, c = 13.079 Å
Na ×4 at 0.5000 0.0000 0.7981; neighbours 6 O at 2.34–2.74 Å
Pd ×4 at 0.0000 0.0000 0.6075; neighbours 4 O at 2.03 Å
Pd ×2 at 0.5000 0.5000 0.5000; neighbours 4 O at 2.05 Å
O ×8 at 0.5000 0.7530 0.6158; neighbours 3 Pd at 2.03–2.05 Å, 3 Na at 2.34–2.74 Å
Volume 107.9 Å³ per formula unit, formation energy -207 kcal/mol

PdPb2F6
Space group Cmce (No. 64), 36 atoms in the conventional cell
Cell: a = 16.665 Å, b = 5.871 Å, c = 5.861 Å
Pd ×4 at 0.0000 0.0000 0.0000; neighbours 4 F at 1.97 Å
Pb ×8 at 0.8375 0.5000 0.0000; neighbours 8 F at 2.50–2.57 Å
F ×8 at 0.7500 0.7612 0.7500; neighbours 4 Pb at 2.50–2.57 Å
F ×16 at 0.5845 0.6660 0.8330; neighbours 1 Pd at 1.97 Å, 2 Pb at 2.54 Å
Volume 143.4 Å³ per formula unit, formation energy -415 kcal/mol

ThPt3
Space group Pm-3m (No. 221), 4 atoms in the conventional cell
Cell: a = 4.176 Å
Th ×1 at 0.5000 0.5000 0.5000; neighbours 12 Pt at 2.95 Å, 6 Th at 4.18 Å
Pt ×3 at 0.5000 0.0000 0.0000; neighbours 4 Th at 2.95 Å, 8 Pt at 2.95 Å
Volume 72.8 Å³ per formula unit, formation energy -95 kcal/mol

KNa4FeO4
Space group Pbca (No. 61), 80 atoms in the conventional cell
Cell: a = 5.958 Å, b = 18.700 Å, c = 10.471 Å
K ×8 at 0.4067 0.0033 0.1557; neighbours 6 O at 2.63–3.31 Å
Na ×8 at 0.3952 0.3549 0.1957; neighbours 5 O at 2.34–3.01 Å
Na ×8 at 0.0788 0.1772 0.3252; neighbours 4 O at 2.27–2.44 Å
Na ×8 at 0.0678 0.2477 0.0743; neighbours 4 O at 2.33–2.41 Å
Na ×8 at 0.4061 0.0671 0.4437; neighbours 4 O at 2.27–2.39 Å
Fe ×8 at 0.3014 0.3717 0.4622; neighbours 4 O at 1.88–1.90 Å
O ×8 at 0.1171 0.3740 0.0380; neighbours 1 Fe at 1.88 Å, 4 Na at 2.27–2.44 Å, 2 K at 2.72–3.31 Å
O ×8 at 0.1661 0.4517 0.3853; neighbours 1 Fe at 1.88 Å, 4 Na at 2.28–3.01 Å, 3 K at 2.63–3.28 Å
O ×8 at 0.2099 0.2896 0.3698; neighbours 1 Fe at 1.89 Å, 5 Na at 2.29–2.46 Å
O ×8 at 0.2035 0.1358 0.1344; neighbours 1 Fe at 1.90 Å, 4 Na at 2.27–2.40 Å, 1 K at 2.77 Å
Volume 145.8 Å³ per formula unit, formation energy -378 kcal/mol